Crystal structures (computed, machine-learned potential, ±0.03 eV/atom)

### Li4Ni3Fe3W2O16
Space group P1 (No. 1), 28 atoms in the conventional cell
Cell: a = 5.811 Å, b = 5.859 Å, c = 9.553 Å, α = 88.55 °, β = 89.10 °, γ = 60.33 °
Li ×1 at 0.3269 0.3304 0.0940
Li ×1 at 0.0122 0.9872 0.0133
Li ×1 at 0.0009 0.0001 0.5119
Li ×1 at 0.6630 0.6704 0.5907
Fe ×1 at 0.6532 0.1643 0.7824
Fe ×1 at 0.1713 0.6527 0.7792
Fe ×1 at 0.8249 0.8308 0.2757
Ni ×1 at 0.1710 0.1710 0.7863
Ni ×1 at 0.8333 0.3415 0.2868
Ni ×1 at 0.3438 0.8259 0.2874
W ×1 at 0.3328 0.3314 0.5075
W ×1 at 0.6656 0.6469 0.0101
O ×1 at 0.6541 0.1735 0.4135
O ×1 at 0.4845 0.4804 0.6514
O ×1 at 0.3358 0.3392 0.8933
O ×1 at 0.9972 0.9977 0.7002
O ×1 at 0.0151 0.9945 0.2008
O ×1 at 0.1838 0.6610 0.4095
O ×1 at 0.4827 0.0414 0.6488
O ×1 at 0.0378 0.4896 0.6468
O ×1 at 0.8194 0.8317 0.9165
O ×1 at 0.1700 0.1810 0.4158
O ×1 at 0.9589 0.5307 0.1473
O ×1 at 0.5038 0.9618 0.1582
O ×1 at 0.6569 0.6762 0.3881
O ×1 at 0.8278 0.3404 0.9139
O ×1 at 0.5182 0.5176 0.1499
O ×1 at 0.3488 0.8242 0.9126
Volume 282.5 Å³ per formula unit, formation energy -1.878 eV/atom

### Sr
Space group I4/mmm (No. 139), 2 atoms in the conventional cell
Cell: a = 4.787 Å, c = 4.686 Å
Sr ×2 at 0.0000 0.0000 0.5000
Volume 53.7 Å³ per formula unit, formation energy 0.012 eV/atom
Same arrangement of atoms: Cs

### CaCo2LaO6
Space group C2 (No. 5), 20 atoms in the conventional cell
Cell: a = 9.134 Å, b = 5.372 Å, c = 5.279 Å, β = 125.16 °
Ca ×2 at 0.5000 0.0077 0.5000
La ×2 at 0.5000 0.4980 0.0000
Co ×4 at 0.2499 0.0015 0.7499
O ×4 at 0.2885 0.2467 0.5355
O ×4 at 0.7116 0.2421 0.9540
O ×2 at 0.5000 0.9372 0.0000
O ×2 at 0.5000 0.5770 0.5000
Volume 105.9 Å³ per formula unit, formation energy -2.230 eV/atom

### Ag2BaMnV2O8
Space group P-3 (No. 147), 14 atoms in the conventional cell
Cell: a = 5.540 Å, c = 7.248 Å
Ba ×1 at 0.0000 0.0000 0.0000
Mn ×1 at 0.0000 0.0000 0.5000
V ×2 at 0.3333 0.6667 0.2424
Ag ×2 at 0.6667 0.3333 0.3251
O ×2 at 0.3333 0.6667 0.0112
O ×6 at 0.6644 0.9114 0.3161
Volume 192.7 Å³ per formula unit, formation energy -2.159 eV/atom